Relaxed crystal structures (calculated, from a machine-learned potential, ±3 kJ/mol per atom)

### Sr2V2O7
Space group P-1 (No. 2), 44 atoms in the conventional cell
Cell: a = 7.010 Å, b = 7.056 Å, c = 12.923 Å, α = 99.59 °, β = 93.72 °, γ = 90.94 °
Sr ×2 at 0.7553 0.2623 0.3458; neighbours 10 O at 2.53–3.28 Å
Sr ×2 at 0.0751 0.3421 0.8445; neighbours 9 O at 2.52–2.92 Å
Sr ×2 at 0.6713 0.7130 0.8607; neighbours 9 O at 2.53–3.20 Å
Sr ×2 at 0.6343 0.1266 0.6382; neighbours 8 O at 2.48–2.91 Å
V ×2 at 0.8356 0.8035 0.4111; neighbours 4 O at 1.67–1.82 Å
V ×2 at 0.8415 0.1803 0.0819; neighbours 4 O at 1.66–1.83 Å
V ×2 at 0.5523 0.1980 0.8863; neighbours 4 O at 1.67–1.82 Å
V ×2 at 0.7786 0.6018 0.6092; neighbours 4 O at 1.67–1.81 Å
O ×2 at 0.6822 0.3969 0.5413; neighbours 1 V at 1.67 Å, 2 Sr at 2.48–2.63 Å
O ×2 at 0.9248 0.5636 0.7119; neighbours 1 V at 1.68 Å, 3 Sr at 2.68–2.79 Å
O ×2 at 0.6939 0.0588 0.9678; neighbours 2 V at 1.82 Å, 1 Sr at 2.59 Å
O ×2 at 0.4488 0.0365 0.7884; neighbours 1 V at 1.67 Å, 3 Sr at 2.56–3.03 Å
O ×2 at 0.9911 0.6728 0.9556; neighbours 1 V at 1.70 Å, 3 Sr at 2.53–2.67 Å
O ×2 at 0.6086 0.7513 0.6609; neighbours 1 V at 1.70 Å, 3 Sr at 2.55–2.72 Å
O ×2 at 0.3018 0.3659 0.6654; neighbours 1 V at 1.67 Å, 3 Sr at 2.69–2.92 Å
O ×2 at 0.0477 0.9701 0.8501; neighbours 1 V at 1.66 Å, 3 Sr at 2.64–3.20 Å
O ×2 at 0.0068 0.8733 0.3397; neighbours 1 V at 1.68 Å, 3 Sr at 2.51–3.28 Å
O ×2 at 0.3014 0.6603 0.1715; neighbours 1 V at 1.71 Å, 3 Sr at 2.61–2.67 Å
O ×2 at 0.9303 0.7176 0.5286; neighbours 2 V at 1.81 Å, 1 Sr at 2.64 Å
O ×2 at 0.3102 0.0091 0.5524; neighbours 1 V at 1.71 Å, 3 Sr at 2.53–2.55 Å
O ×2 at 0.6151 0.6765 0.0480; neighbours 1 V at 1.67 Å, 2 Sr at 2.52 Å
O ×2 at 0.6986 0.3261 0.1593; neighbours 1 V at 1.70 Å, 3 Sr at 2.53–2.82 Å
Volume 157.2 Å³ per formula unit, formation energy -3139 kJ/mol

---

### Li3MnP2O8
Space group P-1 (No. 2), 14 atoms in the conventional cell
Cell: a = 4.768 Å, b = 4.878 Å, c = 6.171 Å, α = 92.49 °, β = 91.86 °, γ = 111.65 °
Li ×1 at 0.0000 0.0000 0.0000; neighbours 6 O at 1.98–2.32 Å
Li ×2 at 0.3402 0.6922 0.7743; neighbours 4 O at 1.89–2.16 Å
Mn ×1 at 0.0000 0.0000 0.5000; neighbours 6 O at 1.91–2.23 Å
P ×2 at 0.3496 0.6506 0.2607; neighbours 4 O at 1.49–1.57 Å
O ×2 at 0.2511 0.7644 0.0628; neighbours 1 P at 1.49 Å, 2 Li at 1.89–1.98 Å
O ×2 at 0.2391 0.7619 0.4680; neighbours 1 P at 1.55 Å, 1 Mn at 1.91 Å, 1 Li at 2.01 Å
O ×2 at 0.2430 0.3121 0.2552; neighbours 1 P at 1.54 Å, 2 Li at 2.01–2.12 Å, 1 Mn at 2.23 Å
O ×2 at 0.2956 0.2372 0.7218; neighbours 1 P at 1.57 Å, 1 Mn at 1.93 Å, 2 Li at 2.16–2.32 Å
Volume 133.1 Å³ per formula unit, formation energy -3427 kJ/mol